# Polymorphs of GeN3F7 (calculated, machine-learned potential, ±7 kJ/mol)

1) P1, 191.8 Å³ per formula unit, relative energy 679.9 kJ/mol
   Ge: 2 F at 1.76 Å
   N: 1 to 2 F at 1.32–1.36 Å
   F: 0 to 1 N at 1.32–1.36 Å, 0 to 1 Ge at 1.76 Å

2) P1, 207.8 Å³ per formula unit, relative energy 0.0 kJ/mol
   Ge: 4 F at 1.67 Å
   N: 0 to 2 F at 1.32–1.35 Å, 0 to 1 N at 1.10 Å
   F: 0 to 1 N at 1.32–1.35 Å, 0 to 1 Ge at 1.67 Å

3) P1, 185.5 Å³ per formula unit, relative energy 235.7 kJ/mol
   Ge: 3 F at 1.75–1.97 Å
   N: 0 to 1 N at 1.10 Å, 0 to 3 F at 1.34–1.38 Å
   F: 0 to 1 N at 1.34–1.38 Å, 0 to 2 Ge at 1.75–1.97 Å